Crystal structures (computed, machine-learned potential, ±0.03 eV per atom)

RbPO2F2
Space group Pnma (No. 62), 24 atoms in the conventional cell
Cell: a = 7.836 Å, b = 6.524 Å, c = 7.634 Å
Rb ×4 at 0.6332 0.7500 0.3587; neighbours 6 O at 2.86–3.09 Å, 6 F at 3.00–3.43 Å
P ×4 at 0.8819 0.2500 0.3189; neighbours 2 O at 1.47 Å, 2 F at 1.56 Å
O ×8 at 0.3822 0.4472 0.2743; neighbours 1 P at 1.47 Å, 3 Rb at 2.86–3.09 Å
F ×4 at 0.7309 0.2500 0.4528; neighbours 1 P at 1.56 Å, 4 Rb at 3.20–3.43 Å
F ×4 at 0.5287 0.2500 0.0425; neighbours 1 P at 1.56 Å, 2 Rb at 3.00–3.31 Å
Volume 97.6 Å³ per formula unit, formation energy -16.67 eV per formula unit

SnPO4F
Space group Pnma (No. 62), 28 atoms in the conventional cell
Cell: a = 7.672 Å, b = 6.362 Å, c = 7.160 Å
Sn ×4 at 0.8750 0.2500 0.2502; neighbours 4 O at 1.97–1.99 Å, 2 F at 2.03 Å
P ×4 at 0.1256 0.2500 0.8686; neighbours 4 O at 1.52 Å
O ×4 at 0.9594 0.2500 0.9873; neighbours 1 P at 1.53 Å, 1 Sn at 1.99 Å
O ×8 at 0.1261 0.4402 0.7391; neighbours 1 P at 1.52 Å, 1 Sn at 1.97 Å
O ×4 at 0.2893 0.2500 0.9892; neighbours 1 P at 1.52 Å, 1 Sn at 1.98 Å
F ×4 at 0.1246 0.2500 0.3455; neighbours 2 Sn at 2.03 Å
Volume 87.4 Å³ per formula unit, formation energy -16.72 eV per formula unit

SnPO3F
Space group P2_1/c (No. 14), 24 atoms in the conventional cell
Cell: a = 4.623 Å, b = 12.559 Å, c = 6.156 Å, β = 98.69 °
Sn ×4 at 0.5284 0.3720 0.2743; neighbours 3 O at 2.13–2.18 Å
P ×4 at 0.8992 0.8519 0.8372; neighbours 3 O at 1.51 Å, 1 F at 1.56 Å
O ×4 at 0.1834 0.6948 0.4534; neighbours 1 P at 1.52 Å, 1 Sn at 2.15 Å
O ×4 at 0.2615 0.0782 0.0194; neighbours 1 P at 1.52 Å, 1 Sn at 2.18 Å
O ×4 at 0.2908 0.2718 0.7996; neighbours 1 P at 1.51 Å, 1 Sn at 2.13 Å
F ×4 at 0.9918 0.5703 0.1632; neighbours 1 P at 1.56 Å
Volume 88.3 Å³ per formula unit, formation energy -13.95 eV per formula unit

SnPOF7
Space group Pbca (No. 61), 80 atoms in the conventional cell
Cell: a = 10.074 Å, b = 11.057 Å, c = 10.923 Å
Sn ×8 at 0.6524 0.9607 0.4523; neighbours 5 F at 1.89–2.09 Å, 1 O at 2.10 Å
P ×8 at 0.5481 0.6996 0.3401; neighbours 1 O at 1.46 Å, 3 F at 1.49 Å
O ×8 at 0.5598 0.7909 0.4364; neighbours 1 P at 1.46 Å, 1 Sn at 2.10 Å
F ×8 at 0.4663 0.0246 0.3965; neighbours 2 Sn at 2.05–2.09 Å
F ×8 at 0.6994 0.9450 0.2846; neighbours 1 Sn at 1.90 Å
F ×8 at 0.7934 0.8840 0.5359; neighbours 1 Sn at 1.89 Å
F ×8 at 0.7106 0.1233 0.4696; neighbours 1 Sn at 1.90 Å
F ×8 at 0.4288 0.7174 0.2601; neighbours 1 P at 1.50 Å
F ×8 at 0.6609 0.6961 0.2511; neighbours 1 P at 1.50 Å
F ×8 at 0.5367 0.5730 0.3866; neighbours 1 P at 1.49 Å
Volume 152.1 Å³ per formula unit, formation energy -26.17 eV per formula unit

TiPO4F
Space group C2/c (No. 15), 28 atoms in the conventional cell
Cell: a = 7.306 Å, b = 7.016 Å, c = 7.267 Å, β = 118.83 °
Ti ×4 at 0.7500 0.2500 0.0000; neighbours 4 O at 1.89 Å, 2 F at 1.94 Å
P ×4 at 0.5000 0.1321 0.2500; neighbours 4 O at 1.52 Å
O ×8 at 0.1635 0.4950 0.9226; neighbours 1 P at 1.53 Å, 1 Ti at 1.89 Å
O ×8 at 0.8948 0.2412 0.8418; neighbours 1 P at 1.52 Å, 1 Ti at 1.90 Å
F ×4 at 0.5000 0.3332 0.7500; neighbours 2 Ti at 1.94 Å
Volume 81.6 Å³ per formula unit, formation energy -20.70 eV per formula unit

Ti2P2O10F
Space group P2_1/c (No. 14), 60 atoms in the conventional cell
Cell: a = 5.083 Å, b = 14.501 Å, c = 12.153 Å, β = 113.23 °
Ti ×4 at 0.4145 0.8333 0.9541; neighbours 5 O at 1.86–1.99 Å, 1 F at 1.91 Å
Ti ×4 at 0.0763 0.4615 0.8218; neighbours 5 O at 1.83–1.93 Å, 1 F at 2.07 Å
P ×4 at 0.4185 0.5215 0.6556; neighbours 4 O at 1.52–1.54 Å
P ×4 at 0.2874 0.8763 0.5291; neighbours 4 O at 1.52–1.54 Å
O ×4 at 0.3732 0.6127 0.5856; neighbours 1 P at 1.54 Å, 1 Ti at 1.86 Å
O ×4 at 0.5835 0.8867 0.6286; neighbours 1 P at 1.52 Å, 1 Ti at 1.93 Å
O ×4 at 0.7123 0.5224 0.7589; neighbours 1 P at 1.53 Å, 1 Ti at 1.92 Å
O ×4 at 0.6923 0.7624 0.9098; neighbours 1 O at 1.32 Å, 1 Ti at 1.99 Å
O ×4 at 0.2595 0.7196 0.9734; neighbours 1 P at 1.53 Å, 1 Ti at 1.88 Å
O ×4 at 0.0526 0.8913 0.5746; neighbours 1 P at 1.52 Å, 1 Ti at 1.92 Å
O ×4 at 0.1766 0.5142 0.6989; neighbours 1 P at 1.52 Å, 1 Ti at 1.92 Å
O ×4 at 0.2513 0.5526 0.9298; neighbours 1 P at 1.54 Å, 1 Ti at 1.83 Å
O ×4 at 0.8000 0.7182 0.5251; neighbours 1 O at 1.32 Å, 1 Ti at 1.95 Å
O ×4 at 0.4039 0.4414 0.5721; neighbours 1 P at 1.52 Å, 1 Ti at 1.91 Å
F ×4 at 0.1119 0.8587 0.8031; neighbours 2 Ti at 1.91–2.07 Å
Volume 205.8 Å³ per formula unit, formation energy -38.19 eV per formula unit